Relaxed crystal structures (calculated, ±0.05 eV per atom)

### Fe
Space group P1 (No. 1), 100 atoms in the conventional cell
Cell: a = 10.633 Å, b = 10.638 Å, c = 10.769 Å, α = 89.87 °, β = 86.12 °, γ = 84.05 °
Fe: neighbours 12 to 16 Fe at 2.28–3.55 Å
Volume 12.1 Å³ per formula unit, formation energy 0.19 eV per formula unit

### Cs6Si2O7
Space group P2_1/c (No. 14), 30 atoms in the conventional cell
Cell: a = 7.070 Å, b = 9.480 Å, c = 11.851 Å, β = 126.15 °
Cs ×4 at 0.5120 0.3540 0.4029; neighbours 7 O at 2.98–3.58 Å
Cs ×4 at 0.7053 0.9744 0.4544; neighbours 6 O at 2.94–3.56 Å
Cs ×4 at 0.8824 0.2729 0.2722; neighbours 7 O at 2.92–3.66 Å
Si ×4 at 0.8412 0.6280 0.3806; neighbours 4 O at 1.63–1.69 Å
O ×4 at 0.9958 0.2694 0.0638; neighbours 1 Si at 1.63 Å, 6 Cs at 2.94–3.58 Å
O ×2 at 0.0000 0.0000 0.0000; neighbours 2 Si at 1.69 Å, 4 Cs at 3.16–3.23 Å
O ×4 at 0.7806 0.9249 0.7318; neighbours 1 Si at 1.63 Å, 5 Cs at 2.92–3.15 Å
O ×4 at 0.6048 0.6530 0.3725; neighbours 1 Si at 1.63 Å, 7 Cs at 2.98–3.66 Å
Volume 320.7 Å³ per formula unit, formation energy −36.33 eV per formula unit

### PdZn2
Space group Cmm2 (No. 35), 48 atoms in the conventional cell
Cell: a = 7.334 Å, b = 7.506 Å, c = 12.206 Å
Zn ×4 at 0.5000 0.7766 0.9939; neighbours 5 Pd at 2.59–2.65 Å, 7 Zn at 2.67–3.00 Å
Zn ×4 at 0.2500 0.7500 0.8327; neighbours 6 Pd at 2.62–2.84 Å, 6 Zn at 2.62–2.75 Å
Zn ×4 at 0.7500 0.7500 0.1667; neighbours 8 Zn at 2.62–2.80 Å, 4 Pd at 2.72–2.75 Å
Zn ×2 at 0.5000 0.5000 0.8339; neighbours 8 Zn at 2.62–2.89 Å, 4 Pd at 2.64–2.66 Å
Zn ×2 at 0.0000 0.0000 0.1710; neighbours 4 Pd at 2.58–2.61 Å, 8 Zn at 2.62–3.00 Å
Zn ×4 at 0.7234 0.0000 0.3338; neighbours 5 Pd at 2.62–2.64 Å, 7 Zn at 2.65–2.85 Å
Zn ×4 at 0.2837 0.0000 0.6695; neighbours 6 Pd at 2.54–2.68 Å, 6 Zn at 2.75–2.95 Å
Zn ×2 at 0.0000 0.0000 0.4976; neighbours 4 Pd at 2.57–2.61 Å, 8 Zn at 2.62–2.95 Å
Zn ×4 at 0.2500 0.7500 0.5002; neighbours 6 Pd at 2.62–2.74 Å, 6 Zn at 2.62–2.80 Å
Zn ×2 at 0.5000 0.0000 0.1637; neighbours 8 Zn at 2.62–2.67 Å, 4 Pd at 2.80–2.93 Å
Pd ×4 at 0.5000 0.7131 0.6620; neighbours 10 Zn at 2.57–2.79 Å, 3 Pd at 2.91–3.20 Å
Pd ×4 at 0.5000 0.7253 0.3343; neighbours 11 Zn at 2.61–2.93 Å, 2 Pd at 2.90–3.38 Å
Pd ×2 at 0.5000 0.0000 0.5015; neighbours 8 Zn at 2.59–2.62 Å, 4 Pd at 2.90 Å
Pd ×2 at 0.5000 0.0000 0.8322; neighbours 8 Zn at 2.54–2.62 Å, 4 Pd at 2.96–2.99 Å
Pd ×4 at 0.7792 0.0000 0.0069; neighbours 11 Zn at 2.58–2.84 Å, 2 Pd at 2.96–3.24 Å
Volume 42.0 Å³ per formula unit, formation energy −1.47 eV per formula unit

---

Relaxed crystal structures (±0.7 kcal/mol per atom)

LiFe8F33
Space group Cc (No. 9), 168 atoms in the conventional cell
Cell: a = 8.442 Å, b = 14.725 Å, c = 17.916 Å, β = 100.21 °
Li ×4 at 0.0766 0.6251 0.8621; neighbours 4 F at 1.76–2.06 Å
Fe ×4 at 0.6941 0.9685 0.7562; neighbours 6 F at 1.76–2.05 Å
Fe ×4 at 0.8158 0.5364 0.1233; neighbours 6 F at 1.71–2.07 Å
Fe ×4 at 0.3053 0.7008 0.1219; neighbours 6 F at 1.70–2.03 Å
Fe ×4 at 0.4269 0.5309 0.0001; neighbours 6 F at 1.69–1.84 Å
Fe ×4 at 0.0687 0.6981 0.3776; neighbours 6 F at 1.70–1.84 Å
Fe ×4 at 0.6906 0.6324 0.7542; neighbours 6 F at 1.69–2.00 Å
Fe ×4 at 0.6889 0.6974 0.2522; neighbours 6 F at 1.70–1.98 Å
Fe ×4 at 0.8091 0.8651 0.1248; neighbours 6 F at 1.70–2.01 Å
F ×4 at 0.2530 0.5758 0.9464; neighbours 1 Fe at 1.74 Å, 1 Li at 2.06 Å
F ×4 at 0.3768 0.5089 0.8090; neighbours 1 Fe at 1.76 Å
F ×4 at 0.3058 0.5201 0.5649; neighbours 2 Fe at 1.84–2.00 Å
F ×4 at 0.3127 0.6052 0.1864; neighbours 2 Fe at 1.81–2.05 Å
F ×4 at 0.1891 0.5729 0.6823; neighbours 2 Fe at 1.81–2.02 Å
F ×4 at 0.0055 0.5782 0.1864; neighbours 2 Fe at 1.89–1.97 Å
F ×4 at 0.0538 0.5240 0.8084; neighbours 1 Li at 1.76 Å, 1 Fe at 1.83 Å
F ×4 at 0.1928 0.6471 0.3152; neighbours 2 Fe at 1.82–2.01 Å
F ×4 at 0.1324 0.6608 0.0679; neighbours 1 Fe at 1.71 Å
F ×4 at 0.9119 0.5230 0.5629; neighbours 1 Fe at 1.71 Å
F ×4 at 0.0772 0.6004 0.4287; neighbours 1 Fe at 1.70 Å
F ×4 at 0.1391 0.6748 0.5686; neighbours 1 Fe at 1.70 Å
F ×4 at 0.5990 0.5123 0.5641; neighbours 2 Fe at 1.80–2.07 Å
F ×4 at 0.2361 0.7417 0.4327; neighbours 1 Fe at 1.70 Å
F ×4 at 0.7946 0.6301 0.0665; neighbours 1 Fe at 1.71 Å
F ×4 at 0.6930 0.5946 0.1891; neighbours 2 Fe at 1.89 Å
F ×4 at 0.1852 0.7698 0.1926; neighbours 2 Fe at 1.81–2.03 Å
F ×4 at 0.8033 0.5662 0.6819; neighbours 2 Fe at 1.85–1.99 Å
F ×4 at 0.1918 0.7057 0.8101; neighbours 1 Fe at 1.76 Å, 1 Li at 1.88 Å
F ×4 at 0.5486 0.5797 0.9458; neighbours 1 Fe at 1.69 Å
F ×4 at 0.6917 0.5386 0.8088; neighbours 1 Fe at 1.69 Å
F ×4 at 0.8924 0.6529 0.3129; neighbours 2 Fe at 1.84–1.98 Å
F ×4 at 0.0555 0.7990 0.3160; neighbours 2 Fe at 1.84–2.00 Å
F ×4 at 0.4135 0.5678 0.4502; neighbours 1 Fe at 1.70 Å
F ×4 at 0.5777 0.6384 0.3060; neighbours 1 Fe at 1.70 Å
F ×4 at 0.8669 0.6742 0.8113; neighbours 1 Fe at 1.76 Å, 1 Li at 1.98 Å
F ×4 at 0.4427 0.6320 0.0605; neighbours 2 Fe at 1.83–2.01 Å
F ×4 at 0.9434 0.7479 0.4300; neighbours 1 Fe at 1.70 Å
F ×4 at 0.9311 0.8119 0.0725; neighbours 1 Fe at 1.70 Å
F ×4 at 0.8050 0.7061 0.5660; neighbours 1 Fe at 1.70 Å
F ×4 at 0.8100 0.7564 0.1931; neighbours 2 Fe at 1.82–2.01 Å
F ×4 at 0.9947 0.7610 0.6815; neighbours 2 Fe at 1.85–1.98 Å
F ×4 at 0.4934 0.5955 0.6926; neighbours 2 Fe at 1.89–1.91 Å
Volume 548.0 Å³ per formula unit, formation energy -1911 kcal/mol

---

Ba3TaNb4O15
Space group P4/mbm (No. 127), 46 atoms in the conventional cell
Cell: a = 12.579 Å, c = 3.965 Å
Ba ×2 at 0.5000 0.5000 0.0000; neighbours 12 O at 2.79–2.81 Å
Ba ×4 at 0.6696 0.1696 0.0000; neighbours 15 O at 2.79–3.46 Å
Ta ×2 at 0.5000 0.0000 0.5000; neighbours 6 O at 1.97 Å
Nb ×8 at 0.5778 0.7129 0.5000; neighbours 6 O at 1.96–2.07 Å
O ×2 at 0.5000 0.0000 0.0000; neighbours 2 Ta at 1.98 Å, 2 Ba at 3.02 Å
O ×4 at 0.7802 0.2802 0.5000; neighbours 2 Nb at 1.98 Å, 2 Ba at 2.79 Å
O ×8 at 0.5775 0.7092 0.0000; neighbours 2 Nb at 1.98 Å, 3 Ba at 2.81–3.46 Å
O ×8 at 0.8437 0.5080 0.5000; neighbours 1 Nb at 1.97 Å, 1 Ta at 1.97 Å, 2 Ba at 2.84 Å
O ×8 at 0.6395 0.5697 0.5000; neighbours 2 Nb at 1.96–2.07 Å, 4 Ba at 2.79–3.36 Å
Volume 313.7 Å³ per formula unit, formation energy -1668 kcal/mol

---

Cs2NaSbI6
Space group Fm-3m (No. 225), 40 atoms in the conventional cell
Cell: a = 12.031 Å
Cs ×8 at 0.7500 0.7500 0.2500; neighbours 12 I at 4.25 Å
Na ×4 at 0.0000 0.0000 0.0000; neighbours 6 I at 3.05 Å
Sb ×4 at 0.0000 0.0000 0.5000; neighbours 6 I at 2.97 Å
I ×24 at 0.7466 0.0000 0.0000; neighbours 1 Sb at 2.97 Å, 1 Na at 3.05 Å, 4 Cs at 4.25 Å
Volume 435.3 Å³ per formula unit, formation energy -263 kcal/mol